Reaction energies between solids at 0 K (calculated)

3 CaF2 + 2 AlBr3 -> 3 CaBr2 + 2 AlF3   -84 ± 3 kcal/mol
2 Li2Te + ZrI4 -> 4 LiI + ZrTe2   -46 ± 8 kcal/mol
Li2Te + BeBr2 -> 2 LiBr + BeTe   -23 ± 4 kcal/mol
2 AgF + MgSe -> Ag2Se + MgF2   -112 ± 4 kcal/mol
Rb2Se + BaCl2 -> 2 RbCl + BaSe   -26 ± 4 kcal/mol
3 MgCl2 + Y2S3 -> 3 MgS + 2 YCl3   14 ± 7 kcal/mol
MgSe + SrO -> MgO + SrSe   -42 ± 3 kcal/mol
12 AgBr + Hf3N4 -> 4 Ag3N + 3 HfBr4   351 ± 20 kcal/mol
2 RbI + CdSe -> Rb2Se + CdI2   59 ± 4 kcal/mol
Y2S3 + 2 NdCl3 -> 2 YCl3 + Nd2S3   11 ± 7 kcal/mol

---

Lowest-energy products of mixtures of solids, 0 K

CaF2 + ThF4: no products of lower energy found
3 PdBr2 + 2 Ac -> 3 Pd + 2 AcBr3   -1504 ± 20 kJ/mol
EuN + Hf3N4: no products of lower energy found

---

Polymorphs of CaMnF5 (±7 meV/atom)

a) C2/c, 100.2 Å³ per formula unit, energy above the lowest 0 meV/atom
   Ca: 7 F at 2.22–2.47 Å
   Mn: 6 F at 1.82–2.05 Å
   F: 2 Mn at 2.05 Å, 1 Ca at 2.30 Å
   F: 1 Mn at 1.82 Å, 1 Ca at 2.22 Å
   F: 1 Mn at 1.90 Å, 2 Ca at 2.30–2.47 Å

b) P2_1/c, 98.4 Å³ per formula unit, energy above the lowest 1 meV/atom
   Ca: 7 F at 2.21–2.47 Å
   Mn: 6 F at 1.82–2.06 Å
   F: 1 Mn at 1.90 Å, 2 Ca at 2.32–2.47 Å
   F: 1 Mn at 1.88 Å, 2 Ca at 2.31–2.43 Å
   F: 1 Mn at 1.82 Å, 1 Ca at 2.22 Å
   F: 1 Mn at 1.83 Å, 1 Ca at 2.21 Å
   F: 2 Mn at 2.05 Å, 1 Ca at 2.31 Å